# Relaxed crystal structures (computed, machine-learned potential, ±5 kJ/mol per atom)

### MgEu2
Space group C2/m (No. 12), 12 atoms in the conventional cell
Cell: a = 13.132 Å, b = 3.971 Å, c = 9.531 Å, β = 111.83 °
Eu ×4 at 0.8349 0.0000 0.8909; neighbours 2 Mg at 3.57 Å, 10 Eu at 3.89–4.12 Å
Eu ×4 at 0.5159 0.0000 0.7054; neighbours 5 Mg at 3.57–3.98 Å, 8 Eu at 3.78–4.12 Å
Mg ×4 at 0.6901 0.5000 0.5660; neighbours 2 Mg at 3.08 Å, 7 Eu at 3.57–3.98 Å
Volume 115.3 Å³ per formula unit, formation energy -8 kJ/mol

### Mg2Eu
Space group Fd-3m (No. 227), 24 atoms in the conventional cell, origin choice 2
Cell: a = 8.935 Å
Eu ×8 at 0.3750 0.3750 0.3750; neighbours 12 Mg at 3.70 Å, 4 Eu at 3.87 Å
Mg ×16 at 0.0000 0.0000 0.0000; neighbours 6 Mg at 3.16 Å, 6 Eu at 3.70 Å
Volume 89.2 Å³ per formula unit, formation energy -37 kJ/mol

### MgEu2
Space group Cmcm (No. 63), 12 atoms in the conventional cell
Cell: a = 4.156 Å, b = 18.299 Å, c = 5.992 Å
Eu ×4 at 0.0000 0.9211 0.2500; neighbours 6 Mg at 3.54–3.65 Å, 8 Eu at 4.07–4.16 Å
Eu ×4 at 0.5000 0.7296 0.2500; neighbours 2 Mg at 3.48 Å, 10 Eu at 3.72–4.16 Å
Mg ×4 at 0.0000 0.5774 0.2500; neighbours 8 Eu at 3.48–3.65 Å
Volume 113.9 Å³ per formula unit, formation energy -11 kJ/mol

---

# Crystal structures of Mg2Eu (±0.5 kcal/mol)

a) Fd-3m, 89.2 Å³ per formula unit, energy above the lowest 0.2 kcal/mol; a = 8.935 Å; origin choice 2
   Eu (0.375, 0.375, 0.375): 12 Mg at 3.70 Å, 4 Eu at 3.87 Å
   Mg (0.000, 0.000, 0.000): 6 Mg at 3.16 Å, 6 Eu at 3.70 Å

b) P6_3/mmc, 89.0 Å³ per formula unit, energy above the lowest 0.0 kcal/mol; a = 6.339 Å, c = 10.231 Å
   Eu (0.667, 0.333, 0.939): 12 Mg at 3.66–3.71 Å, 4 Eu at 3.86 Å
   Mg (0.000, 0.000, 0.000): 6 Mg at 3.15 Å, 6 Eu at 3.71 Å
   Mg (0.167, 0.335, 0.750): 6 Mg at 3.15–3.18 Å, 6 Eu at 3.66–3.71 Å

---

# Crystal structures of MgEu3 (±3 kJ/mol)

A) P6_3/mmc, 158.1 Å³ per formula unit, relative energy 4.3 kJ/mol
   Eu: 8 Eu at 3.72–3.96 Å, 4 Mg at 3.76–3.84 Å
   Mg: 12 Eu at 3.76–3.84 Å
B) Fm-3m, 155.4 Å³ per formula unit, relative energy 8.8 kJ/mol
   Eu: 10 Eu at 3.70–4.27 Å, 4 Mg at 3.70 Å
   Eu: 8 Eu at 3.70 Å
   Mg: 8 Eu at 3.70 Å
C) Immm, 160.8 Å³ per formula unit, relative energy 0.0 kJ/mol
   Eu: 2 Mg at 3.48 Å, 10 Eu at 3.78–4.24 Å
   Eu: 4 Mg at 3.71 Å, 10 Eu at 4.05–4.24 Å
   Mg: 8 Eu at 3.48–3.71 Å
D) Pm-3m, 159.6 Å³ per formula unit, relative energy 8.7 kJ/mol
   Eu: 4 Mg at 3.84 Å, 8 Eu at 3.84 Å
   Mg: 12 Eu at 3.84 Å

---

# Relaxed crystal structures (±0.03 eV per atom)

MgEu2VO4
Space group P4/mmm (No. 123), 8 atoms in the conventional cell
Cell: a = 3.928 Å, c = 6.873 Å
Eu ×2 at 0.5000 0.5000 0.2617
Mg ×1 at 0.0000 0.0000 0.5000
V ×1 at 0.0000 0.0000 0.0000
O ×2 at 0.5000 0.0000 0.5000
O ×2 at 0.0000 0.5000 0.0000
Volume 106.1 Å³ per formula unit, formation energy -21.70 eV per formula unit

MgEuVO3
Space group Amm2 (No. 38), 12 atoms in the conventional cell
Cell: a = 4.020 Å, b = 3.355 Å, c = 14.300 Å
Eu ×2 at 0.0000 0.0000 0.1318
Mg ×2 at 0.0000 0.0000 0.8862
V ×2 at 0.5000 0.5000 0.9821
O ×2 at 0.0000 0.5000 0.9742
O ×2 at 0.5000 0.5000 0.1119
O ×2 at 0.5000 0.0000 0.9156
Volume 96.4 Å³ per formula unit, formation energy -14.52 eV per formula unit

MgEu2VO4
Space group Amm2 (No. 38), 16 atoms in the conventional cell
Cell: a = 3.437 Å, b = 3.903 Å, c = 19.476 Å
Eu ×2 at 0.5000 0.5000 0.1597
Eu ×2 at 0.0000 0.0000 0.2966
Mg ×2 at 0.5000 0.0000 0.4862
V ×2 at 0.0000 0.0000 0.0601
O ×2 at 0.5000 0.5000 0.2778
O ×2 at 0.0000 0.0000 0.1595
O ×2 at 0.0000 0.5000 0.0494
O ×2 at 0.5000 0.0000 0.0129
Volume 130.6 Å³ per formula unit, formation energy -20.47 eV per formula unit

MgEu2WO6
Space group Fm-3m (No. 225), 40 atoms in the conventional cell
Cell: a = 7.866 Å
Eu ×8 at 0.7500 0.2500 0.2500
Mg ×4 at 0.5000 0.0000 0.5000
W ×4 at 0.5000 0.0000 0.0000
O ×24 at 0.7427 0.0000 0.0000
Volume 121.7 Å³ per formula unit, formation energy -30.32 eV per formula unit
Same arrangement of atoms: Eu2TmTaO6, Rb2LiMoF6, Ba2YbReO6, Cs2HgInI6

---

# Crystal structures of MgEu2 (±1.9 kJ/mol)

a) C2/m, 115.3 Å³ per formula unit, relative energy 2.4 kJ/mol; a = 13.132 Å, b = 3.971 Å, c = 9.531 Å, β = 111.8 °
   Eu (0.835, 0.000, 0.891): 2 Mg at 3.57 Å, 10 Eu at 3.89–4.12 Å
   Eu (0.516, 0.000, 0.705): 5 Mg at 3.57–3.98 Å, 8 Eu at 3.78–4.12 Å
   Mg (0.690, 0.500, 0.566): 2 Mg at 3.08 Å, 7 Eu at 3.57–3.98 Å

b) Cmcm, 113.9 Å³ per formula unit, relative energy 0.0 kJ/mol; a = 4.156 Å, b = 18.299 Å, c = 5.992 Å
   Eu (0.000, 0.921, 0.250): 6 Mg at 3.54–3.65 Å, 8 Eu at 4.07–4.16 Å
   Eu (0.500, 0.730, 0.250): 2 Mg at 3.48 Å, 10 Eu at 3.72–4.16 Å
   Mg (0.000, 0.577, 0.250): 8 Eu at 3.48–3.65 Å

---

# Crystal structures of Eu2Mn2O5 (±6 kJ/mol)

1) P1, 120.1 Å³ per formula unit, energy above the lowest 0.0 kJ/mol; a = 5.441 Å, b = 5.678 Å, c = 8.672 Å, α = 71.2 °, β = 72.3 °, γ = 89.9 °
   Eu: 8 O at 2.23–3.26 Å
   Mn: 4 to 6 O at 1.89–2.31 Å
   O: 2 Mn at 1.89–2.31 Å, 2 to 4 Eu at 2.23–3.26 Å
2) P4/mmm, 113.9 Å³ per formula unit, energy above the lowest 18.5 kJ/mol; a = 3.889 Å, c = 7.527 Å
   Eu: 8 to 12 O at 2.43–3.02 Å
   Mn: 5 O at 1.97–1.99 Å
   O: 2 Mn at 1.97–1.99 Å, 4 Eu at 2.43–3.02 Å

---

# Relaxed crystal structures (±0.05 eV per atom)

EuMoO4F
Space group P2_1/c (No. 14), 28 atoms in the conventional cell
Cell: a = 5.249 Å, b = 12.412 Å, c = 6.724 Å, β = 112.81 °
Eu ×4 at 0.6386 0.5523 0.7990; neighbours 2 F at 2.25–2.31 Å, 6 O at 2.34–2.45 Å
Mo ×4 at 0.0780 0.3571 0.6305; neighbours 4 O at 1.72–1.81 Å
O ×4 at 0.3034 0.4348 0.5387; neighbours 1 Mo at 1.81 Å, 2 Eu at 2.41–2.43 Å
O ×4 at 0.1951 0.2266 0.7107; neighbours 1 Mo at 1.74 Å, 1 Eu at 2.34 Å
O ×4 at 0.2324 0.8447 0.0876; neighbours 1 Mo at 1.72 Å, 1 Eu at 2.42 Å
O ×4 at 0.9929 0.5696 0.1646; neighbours 1 Mo at 1.81 Å, 2 Eu at 2.39–2.45 Å
F ×4 at 0.4515 0.9012 0.5372; neighbours 2 Eu at 2.25–2.31 Å
Volume 101.0 Å³ per formula unit, formation energy -19.84 eV per formula unit

---

BaCu2Hg2O4
Space group P4/nbm (No. 125), 18 atoms in the conventional cell, origin choice 2
Cell: a = 6.802 Å, c = 6.521 Å
Ba ×2 at 0.2500 0.2500 0.0000; neighbours 8 O at 2.85 Å
Cu ×4 at 0.0000 0.5000 0.5000; neighbours 2 O at 1.83 Å
Hg ×4 at 0.7500 0.2500 0.7619; neighbours 2 O at 2.01 Å
O ×8 at 0.0409 0.5409 0.7747; neighbours 1 Cu at 1.83 Å, 1 Hg at 2.01 Å, 2 Ba at 2.85 Å
Volume 150.9 Å³ per formula unit, formation energy -10.29 eV per formula unit

---

Li3Sm
Space group P2_1/m (No. 11), 8 atoms in the conventional cell
Cell: a = 6.238 Å, b = 3.454 Å, c = 8.995 Å, β = 99.35 °
Li ×2 at 0.8795 0.7500 0.6023; neighbours 7 Li at 2.83–3.09 Å, 2 Sm at 3.59 Å
Li ×2 at 0.4251 0.7500 0.6138; neighbours 7 Li at 2.80–3.03 Å, 2 Sm at 3.53 Å
Li ×2 at 0.1875 0.2500 0.7696; neighbours 4 Li at 2.80–2.83 Å, 4 Sm at 3.25–3.43 Å
Sm ×2 at 0.7291 0.2500 0.9203; neighbours 8 Li at 3.25–3.59 Å, 6 Sm at 3.45–3.86 Å
Volume 95.6 Å³ per formula unit, formation energy 0.40 eV per formula unit

---

BN
Space group P1 (No. 1), 100 atoms in the conventional cell
Cell: a = 10.322 Å, b = 10.436 Å, c = 10.504 Å, α = 87.49 °, β = 89.64 °, γ = 85.70 °
B: neighbours 1 to 4 N at 1.28–1.82 Å, 0 to 3 B at 1.68–2.00 Å
N: neighbours 0 to 4 B at 1.28–1.82 Å, 0 to 1 N at 1.10 Å
Volume 22.5 Å³ per formula unit, formation energy -1.30 eV per formula unit

---

TiPd
Space group Pm-3m (No. 221), 2 atoms in the conventional cell
Cell: a = 3.146 Å
Ti ×1 at 0.0000 0.0000 0.0000; neighbours 8 Pd at 2.72 Å, 6 Ti at 3.15 Å
Pd ×1 at 0.5000 0.5000 0.5000; neighbours 8 Ti at 2.72 Å, 6 Pd at 3.15 Å
Volume 31.1 Å³ per formula unit, formation energy -0.98 eV per formula unit

---

ScAu
Space group Pm-3m (No. 221), 2 atoms in the conventional cell
Cell: a = 3.359 Å
Sc ×1 at 0.5000 0.5000 0.5000; neighbours 8 Au at 2.91 Å, 6 Sc at 3.36 Å
Au ×1 at 0.0000 0.0000 0.0000; neighbours 8 Sc at 2.91 Å, 6 Au at 3.36 Å
Volume 37.9 Å³ per formula unit, formation energy -1.59 eV per formula unit

---

Tb3Zr
Space group I4/mmm (No. 139), 8 atoms in the conventional cell
Cell: a = 4.854 Å, c = 9.673 Å
Tb ×4 at 0.0000 0.5000 0.2500; neighbours 10 Tb at 3.43–4.84 Å, 4 Zr at 3.43 Å
Tb ×2 at 0.5000 0.5000 0.0000; neighbours 8 Tb at 3.43 Å, 4 Zr at 3.43 Å
Zr ×2 at 0.0000 0.0000 0.0000; neighbours 12 Tb at 3.43 Å
Volume 114.0 Å³ per formula unit, formation energy 0.46 eV per formula unit

---

ZnLa2IrO6
Space group P2_1/c (No. 14), 20 atoms in the conventional cell
Cell: a = 5.559 Å, b = 5.717 Å, c = 9.625 Å, β = 125.22 °
La ×4 at 0.7358 0.5547 0.2492; neighbours 10 O at 2.40–3.34 Å
Zn ×2 at 0.5000 0.5000 0.5000; neighbours 6 O at 2.06–2.11 Å
Ir ×2 at 0.0000 0.5000 0.0000; neighbours 6 O at 2.00–2.04 Å
O ×4 at 0.8425 0.5208 0.7541; neighbours 1 Ir at 2.00 Å, 1 Zn at 2.06 Å, 4 La at 2.40–3.34 Å
O ×4 at 0.6579 0.7976 0.4531; neighbours 1 Ir at 2.04 Å, 1 Zn at 2.08 Å, 3 La at 2.41–2.76 Å
O ×4 at 0.7590 0.2119 0.9539; neighbours 1 Ir at 2.00 Å, 1 Zn at 2.11 Å, 3 La at 2.43–2.76 Å
Volume 124.9 Å³ per formula unit, formation energy -25.26 eV per formula unit

---

# Relaxed crystal structures (±0.7 kcal/mol per atom)

### Eu6Mo10O39
Space group C2/c (No. 15), 220 atoms in the conventional cell
Cell: a = 12.233 Å, b = 19.648 Å, c = 13.736 Å, β = 101.18 °
Eu ×8 at 0.3742 0.6555 0.8539; neighbours 8 O at 2.28–2.55 Å
Eu ×8 at 0.4134 0.3515 0.9149; neighbours 8 O at 2.30–2.52 Å
Eu ×8 at 0.4120 0.9405 0.9165; neighbours 7 O at 2.23–2.46 Å
Mo ×8 at 0.5869 0.8446 0.1615; neighbours 4 O at 1.73–1.88 Å
Mo ×8 at 0.9061 0.0203 0.6388; neighbours 5 O at 1.74–2.64 Å
Mo ×8 at 0.8054 0.8083 0.6183; neighbours 4 O at 1.75–1.81 Å
Mo ×8 at 0.6839 0.0003 0.8611; neighbours 4 O at 1.73–1.81 Å
Mo ×8 at 0.6028 0.2162 0.3613; neighbours 4 O at 1.74–1.79 Å
O ×8 at 0.3575 0.3436 0.7347; neighbours 1 Mo at 1.75 Å, 1 Eu at 2.44 Å
O ×8 at 0.7296 0.8532 0.2003; neighbours 1 Mo at 1.73 Å, 1 Eu at 2.48 Å
O ×8 at 0.6252 0.9958 0.7337; neighbours 1 Mo at 1.76 Å, 1 Eu at 2.30 Å
O ×8 at 0.7794 0.0652 0.3898; neighbours 1 Mo at 1.73 Å, 1 Eu at 2.30 Å
O ×8 at 0.4237 0.9991 0.5654; neighbours 1 Mo at 1.81 Å, 2 Eu at 2.29–2.34 Å
O ×8 at 0.2590 0.2021 0.0814; neighbours 1 Mo at 1.74 Å, 1 Eu at 2.37 Å
O ×8 at 0.5445 0.2789 0.4314; neighbours 1 Mo at 1.79 Å, 2 Eu at 2.50 Å
O ×8 at 0.4644 0.1367 0.1466; neighbours 1 Mo at 1.76 Å, 1 Eu at 2.42 Å
O ×8 at 0.5423 0.5853 0.9345; neighbours 1 Mo at 1.81 Å, 2 Eu at 2.38–2.55 Å
O ×8 at 0.1034 0.0548 0.7425; neighbours 2 Mo at 1.79–2.64 Å, 1 Eu at 2.43 Å
O ×8 at 0.3930 0.6697 0.0313; neighbours 1 Mo at 1.81 Å, 2 Eu at 2.38–2.42 Å
O ×8 at 0.3925 0.7514 0.7595; neighbours 1 Mo at 1.79 Å, 1 Eu at 2.32 Å
O ×8 at 0.7491 0.0782 0.8908; neighbours 1 Mo at 1.74 Å, 1 Eu at 2.28 Å
O ×8 at 0.4538 0.8888 0.4484; neighbours 1 Mo at 1.73 Å, 1 Eu at 2.45 Å
O ×8 at 0.7112 0.2200 0.8726; neighbours 1 Mo at 1.75 Å, 1 Eu at 2.42 Å
O ×8 at 0.2301 0.0057 0.4149; neighbours 1 Mo at 1.76 Å, 1 Eu at 2.46 Å
O ×4 at 0.5000 0.1222 0.7500; neighbours 2 Mo at 1.88 Å
O ×8 at 0.6722 0.8412 0.5725; neighbours 1 Mo at 1.75 Å, 1 Eu at 2.23 Å
O ×8 at 0.4860 0.5534 0.1402; neighbours 1 Mo at 1.74 Å, 1 Eu at 2.44 Å
O ×8 at 0.4468 0.2406 0.8598; neighbours 1 Mo at 1.74 Å, 1 Eu at 2.37 Å
Volume 809.8 Å³ per formula unit, formation energy -3122 kcal/mol

---

### RbEuMo2O8
Space group C2/c (No. 15), 48 atoms in the conventional cell
Cell: a = 10.651 Å, b = 10.419 Å, c = 7.722 Å, β = 130.90 °
Rb ×4 at 0.0000 0.1939 0.2500; neighbours 12 O at 2.81–3.25 Å
Eu ×4 at 0.0000 0.7693 0.2500; neighbours 8 O at 2.30–2.62 Å
Mo ×8 at 0.8066 0.4991 0.2621; neighbours 6 O at 1.74–2.45 Å
O ×8 at 0.8128 0.4228 0.0673; neighbours 2 Mo at 1.74–2.45 Å, 2 Rb at 2.81 Å
O ×8 at 0.2669 0.6576 0.3690; neighbours 1 Mo at 1.82 Å, 2 Eu at 2.42–2.62 Å, 1 Rb at 3.18 Å
O ×8 at 0.0261 0.6068 0.4731; neighbours 2 Mo at 1.95–2.10 Å, 1 Eu at 2.30 Å, 1 Rb at 3.12 Å
O ×8 at 0.6290 0.4274 0.1952; neighbours 1 Mo at 1.77 Å, 1 Eu at 2.35 Å, 2 Rb at 3.02–3.25 Å
Volume 161.9 Å³ per formula unit, formation energy -685 kcal/mol

---

### TlEuMo2O8
Space group Pbcn (No. 60), 48 atoms in the conventional cell
Cell: a = 5.122 Å, b = 18.484 Å, c = 8.038 Å
Eu ×4 at 0.5000 0.0071 0.2500; neighbours 8 O at 2.32–2.54 Å
Tl ×4 at 0.5000 0.7699 0.2500; neighbours 6 O at 2.76–2.91 Å
Mo ×8 at 0.5194 0.6005 0.5203; neighbours 5 O at 1.72–2.66 Å
O ×8 at 0.2469 0.0345 0.4953; neighbours 1 Mo at 1.84 Å, 2 Eu at 2.41–2.54 Å
O ×8 at 0.2763 0.6005 0.1556; neighbours 1 Mo at 1.76 Å, 1 Eu at 2.36 Å
O ×8 at 0.2389 0.0925 0.8066; neighbours 2 Mo at 1.79–2.66 Å, 1 Eu at 2.32 Å, 1 Tl at 2.91 Å
O ×8 at 0.1088 0.1867 0.5269; neighbours 1 Mo at 1.72 Å, 2 Tl at 2.76–2.81 Å
Volume 190.2 Å³ per formula unit, formation energy -625 kcal/mol